## KAlTe2 polymorphs (computed, ±0.6 kcal/mol)

1) C2/c, 138.3 Å³ per formula unit, energy above the lowest 0.8 kcal/mol; a = 11.727 Å, b = 11.730 Å, c = 16.356 Å, β = 100.3 °
   K: 8 Te at 3.47–4.25 Å, 2 to 3 K at 4.14–4.47 Å
   Al: 4 Te at 2.59–2.62 Å
   Te: 2 Al at 2.59–2.62 Å, 4 K at 3.47–4.25 Å
2) I4/mcm, 124.2 Å³ per formula unit, energy above the lowest 0.0 kcal/mol; a = 8.486 Å, c = 6.901 Å
   K: 2 K at 3.45 Å, 8 Te at 3.61 Å
   Al: 4 Te at 2.63 Å
   Te: 2 Al at 2.63 Å, 4 K at 3.61 Å

## KAs polymorphs (±7 meV/atom)

A) Cmcm, 59.0 Å³ per formula unit, energy above the lowest 45 meV/atom; a = 5.347 Å, b = 11.500 Å, c = 3.836 Å
   K (0.500, 0.636, 0.750): 7 As at 3.37–3.58 Å, 8 K at 3.66–4.21 Å
   As (0.000, 0.571, 0.250): 2 As at 2.52 Å, 7 K at 3.37–3.58 Å

B) P2_12_12_1, 60.7 Å³ per formula unit, energy above the lowest 0 meV/atom; a = 6.369 Å, b = 6.622 Å, c = 11.512 Å
   K (0.831, 0.348, 0.714): 7 As at 3.27–3.95 Å, 8 K at 3.60–4.56 Å
   K (0.098, 0.608, 0.417): 7 As at 3.29–3.86 Å, 8 K at 3.60–4.56 Å
   As (0.593, 0.438, 0.467): 2 As at 2.48–2.50 Å, 7 K at 3.27–3.86 Å
   As (0.329, 0.324, 0.615): 2 As at 2.48–2.50 Å, 7 K at 3.30–3.95 Å

C) C2/m, 59.0 Å³ per formula unit, energy above the lowest 45 meV/atom; a = 11.500 Å, b = 5.348 Å, c = 3.836 Å, β = 90.2 °
   K (0.365, 0.500, 0.749): 7 As at 3.37–3.57 Å, 8 K at 3.65–4.23 Å
   As (0.429, 0.000, 0.249): 2 As at 2.52 Å, 7 K at 3.37–3.57 Å

## KAsO2F4 polymorphs (±1.2 kcal/mol)

a) C2/c, 105.2 Å³ per formula unit, relative energy 0.0 kcal/mol; a = 4.842 Å, b = 13.966 Å, c = 6.295 Å, β = 98.5 °
   K (0.500, 0.429, 0.250): 6 F at 2.53–2.79 Å, 2 O at 2.68 Å
   As (0.000, 0.335, 0.750): 4 F at 1.73–1.76 Å, 2 O at 1.82 Å
   O (0.218, 0.241, 0.885): 1 O at 1.46 Å, 1 As at 1.82 Å, 1 K at 2.68 Å
   F (0.794, 0.343, 0.951): 1 As at 1.73 Å, 1 K at 2.79 Å
   F (0.207, 0.427, 0.882): 1 As at 1.76 Å, 2 K at 2.53–2.67 Å

b) C2/c, 120.9 Å³ per formula unit, relative energy 46.0 kcal/mol; a = 4.971 Å, b = 14.920 Å, c = 6.647 Å, β = 101.1 °
   K (0.000, 0.624, 0.250): 8 F at 2.75–3.24 Å, 4 O at 2.95 Å
   As (0.000, 0.882, 0.250): 4 F at 1.74 Å, 2 O at 1.79 Å
   O (0.936, 0.880, 0.505): 1 As at 1.79 Å, 2 K at 2.95 Å
   F (0.250, 0.965, 0.310): 1 As at 1.74 Å, 2 K at 2.75–3.24 Å
   F (0.241, 0.799, 0.334): 1 As at 1.74 Å, 2 K at 2.89–3.04 Å